Crystal structures (calculated, ±0.9 kcal/mol per atom)

### Th2N2S
Space group P-3m1 (No. 164), 5 atoms in the conventional cell
Cell: a = 3.993 Å, c = 6.891 Å
Th ×2 at 0.6667 0.3333 0.2126; neighbours 4 N at 2.37 Å, 3 S at 3.04 Å
S ×1 at 0.0000 0.0000 0.5000; neighbours 6 Th at 3.04 Å
N ×2 at 0.3333 0.6667 0.1323; neighbours 4 Th at 2.37 Å
Volume 95.2 Å³ per formula unit, formation energy -250 kcal/mol

### TiNS2
Space group R3m (No. 160), 12 atoms in the conventional cell
Cell: a = 3.391 Å, c = 24.945 Å
Ti ×3 at 0.0000 0.0000 0.9996; neighbours 6 S at 2.42 Å
S ×3 at 0.6667 0.3333 0.7230; neighbours 3 Ti at 2.42 Å
S ×3 at 0.6667 0.3333 0.9429; neighbours 3 Ti at 2.42 Å
N ×3 at 0.3333 0.6667 0.8336
Volume 82.8 Å³ per formula unit, formation energy 17 kcal/mol

### Ti4N2S3
Space group C2/m (No. 12), 18 atoms in the conventional cell
Cell: a = 11.226 Å, b = 3.375 Å, c = 8.445 Å, β = 124.40 °
Ti ×4 at 0.2922 0.5000 0.1537; neighbours 3 N at 1.97–2.05 Å, 3 S at 2.51–2.62 Å, 2 Ti at 2.78 Å
Ti ×4 at 0.9378 0.5000 0.6461; neighbours 1 N at 1.92 Å, 5 S at 2.42–2.72 Å
S ×2 at 0.5000 0.5000 0.5000; neighbours 6 Ti at 2.42–2.51 Å
S ×4 at 0.1900 0.0000 0.2867; neighbours 5 Ti at 2.48–2.72 Å
N ×4 at 0.1241 0.5000 0.8854; neighbours 4 Ti at 1.92–2.05 Å
Volume 132.0 Å³ per formula unit, formation energy -308 kcal/mol

### Ti2N2S
Space group P-3m1 (No. 164), 5 atoms in the conventional cell
Cell: a = 3.369 Å, c = 6.076 Å
Ti ×2 at 0.6667 0.3333 0.7006; neighbours 4 N at 1.99–2.04 Å, 3 S at 2.66 Å
S ×1 at 0.0000 0.0000 0.0000; neighbours 6 Ti at 2.66 Å
N ×2 at 0.6667 0.3333 0.3648; neighbours 4 Ti at 1.99–2.04 Å
Volume 59.7 Å³ per formula unit, formation energy -162 kcal/mol

### U2N2S
Space group P-3m1 (No. 164), 5 atoms in the conventional cell
Cell: a = 3.822 Å, c = 6.613 Å
U ×2 at 0.6667 0.3333 0.7144; neighbours 4 N at 2.27 Å, 3 S at 2.90 Å
S ×1 at 0.0000 0.0000 0.0000; neighbours 6 U at 2.90 Å
N ×2 at 0.3333 0.6667 0.6312; neighbours 4 U at 2.27 Å
Volume 83.7 Å³ per formula unit, formation energy -210 kcal/mol

### VN3S4
Space group P1 (No. 1), 32 atoms in the conventional cell
Cell: a = 6.023 Å, b = 10.648 Å, c = 12.729 Å, α = 67.61 °, β = 77.09 °, γ = 82.85 °
V ×1 at 0.9560 0.2998 0.2376; neighbours 7 S at 2.15–2.51 Å
V ×1 at 0.4511 0.2847 0.2459; neighbours 6 S at 2.12–3.22 Å
V ×1 at 0.7836 0.7049 0.7523; neighbours 6 S at 2.10–2.53 Å
V ×1 at 0.2816 0.7502 0.7616; neighbours 6 S at 2.14–2.57 Å
S ×1 at 0.0468 0.0780 0.3895; neighbours 2 S at 2.01–2.05 Å, 2 V at 2.51–3.22 Å
S ×1 at 0.7656 0.3651 0.0835; neighbours 1 S at 2.03 Å, 2 V at 2.33–2.43 Å
S ×1 at 0.7774 0.9433 0.7175; neighbours 2 S at 2.01–2.18 Å, 1 V at 2.40 Å
S ×1 at 0.2391 0.5224 0.8348; neighbours 1 S at 2.02 Å, 1 V at 2.27 Å
S ×1 at 0.9072 0.5148 0.1051; neighbours 1 S at 2.03 Å, 1 V at 2.30 Å
S ×1 at 0.3904 0.0696 0.3862; neighbours 1 S at 2.05 Å, 1 V at 2.32 Å
S ×1 at 0.9573 0.4918 0.7875; neighbours 1 S at 2.02 Å, 1 V at 2.30 Å
S ×1 at 0.4368 0.9665 0.7566; neighbours 1 S at 2.01 Å, 1 V at 2.57 Å
S ×1 at 0.1968 0.4204 0.2928; neighbours 2 V at 2.12–2.42 Å
S ×1 at 0.9657 0.0685 0.2482; neighbours 1 S at 2.01 Å, 1 V at 2.41 Å
S ×1 at 0.5141 0.6545 0.9063; neighbours 2 V at 2.18–2.40 Å
S ×1 at 0.1456 0.7928 0.6095; neighbours 2 V at 2.14–2.53 Å
S ×1 at 0.6282 0.7443 0.6098; neighbours 2 V at 2.10–2.52 Å
S ×1 at 0.9409 0.8154 0.8620; neighbours 1 S at 2.18 Å, 2 V at 2.34–2.52 Å
S ×1 at 0.3174 0.2489 0.1182; neighbours 2 V at 2.14–2.49 Å
S ×1 at 0.6763 0.2966 0.3769; neighbours 2 V at 2.15–2.42 Å
N ×1 at 0.1701 0.7755 0.1859; neighbours 1 N at 1.10 Å
N ×1 at 0.6613 0.6475 0.3306; neighbours 1 N at 1.10 Å
N ×1 at 0.0778 0.2244 0.5712; neighbours 1 N at 1.10 Å
N ×1 at 0.5997 0.4045 0.6233; neighbours 1 N at 1.10 Å
N ×1 at 0.1604 0.2755 0.6118; neighbours 1 N at 1.10 Å
N ×1 at 0.9775 0.1283 0.8803; neighbours 1 N at 1.10 Å
N ×1 at 0.1520 0.8025 0.0958; neighbours 1 N at 1.10 Å
N ×1 at 0.5329 0.7131 0.3636; neighbours 1 N at 1.10 Å
N ×1 at 0.0527 0.5893 0.4791
N ×1 at 0.6076 0.9582 0.1148
N ×1 at 0.0355 0.1297 0.9557; neighbours 1 N at 1.10 Å
N ×1 at 0.5944 0.3187 0.7062; neighbours 1 N at 1.10 Å
Volume 183.8 Å³ per formula unit, formation energy 15 kcal/mol

### Y4N2S3
Space group Pnnm (No. 58), 18 atoms in the conventional cell
Cell: a = 6.381 Å, b = 14.690 Å, c = 3.794 Å
Y ×4 at 0.2163 0.4368 0.0000; neighbours 2 N at 2.21–2.24 Å, 4 S at 2.78 Å
Y ×4 at 0.2795 0.1559 0.0000; neighbours 2 N at 2.25 Å, 5 S at 2.85–3.65 Å
S ×2 at 0.0000 0.0000 0.0000; neighbours 6 Y at 2.78–2.90 Å
S ×4 at 0.2835 0.7985 0.0000; neighbours 6 Y at 2.78–3.65 Å
N ×4 at 0.1266 0.5843 0.0000; neighbours 4 Y at 2.21–2.25 Å
Volume 177.8 Å³ per formula unit, formation energy -451 kcal/mol

### Zr2N2S
Space group P-3m1 (No. 164), 5 atoms in the conventional cell
Cell: a = 3.598 Å, c = 6.388 Å
Zr ×2 at 0.6667 0.3333 0.7947; neighbours 4 N at 2.13–2.17 Å, 3 S at 2.80 Å
S ×1 at 0.0000 0.0000 0.5000; neighbours 6 Zr at 2.80 Å
N ×2 at 0.3333 0.6667 0.8651; neighbours 4 Zr at 2.13–2.17 Å
Volume 71.6 Å³ per formula unit, formation energy -215 kcal/mol